# Reaction energies between solids at 0 K (calculated, from a machine-learned potential)

3 BeF2 + 2 LuN → Be3N2 + 2 LuF3   -89 ± 40 kJ/mol
6 NaCl + Nd2Se3 → 3 Na2Se + 2 NdCl3   364 ± 50 kJ/mol
2 Li3N + Ga2Te3 → 3 Li2Te + 2 GaN   -774 ± 40 kJ/mol
2 Sc2O3 + 3 ZrS2 → 2 Sc2S3 + 3 ZrO2   -78 ± 40 kJ/mol
2 LiI + CdBr2 → 2 LiBr + CdI2   -45 ± 5 kJ/mol
4 KI + ZrSe2 → 2 K2Se + ZrI4   516 ± 30 kJ/mol
2 Y2Se3 + 3 HfI4 → 4 YI3 + 3 HfSe2   -251 ± 70 kJ/mol
CaTe + BaF2 → CaF2 + BaTe   -59 ± 14 kJ/mol

3 Ag2O + Zn3N2 → 2 Ag3N + 3 ZnO   -292 ± 50 kJ/mol
2 CaSe + ZrCl4 → 2 CaCl2 + ZrSe2   -160 ± 30 kJ/mol
6 AgF + Y2S3 → 3 Ag2S + 2 YF3   -1158 ± 40 kJ/mol
2 LiI + SrTe → Li2Te + SrI2   19 ± 17 kJ/mol
Be3N2 + 2 AlF3 → 3 BeF2 + 2 AlN   -103 ± 40 kJ/mol
6 KF + Ga2Te3 → 3 K2Te + 2 GaF3   306 ± 50 kJ/mol

3 SrO + Al2Se3 ⟶ 3 SrSe + Al2O3
Formation energies (eV): SrO -6.1477; Al2Se3 -5.2699; SrSe -4.7622; Al2O3 -17.4626.
ΔE = 3×(-4.7622) + 1×(-17.4626) − 3×(-6.1477) − 1×(-5.2699) ≈ -8.04 ± 0.3 eV

2 AlN + Ga2O3 ⟶ Al2O3 + 2 GaN
Formation energies (eV): AlN -3.26; Ga2O3 -11.39; Al2O3 -17.46; GaN -1.37.
ΔE = 1×(-17.46) + 2×(-1.37) − 2×(-3.26) − 1×(-11.39) = -2.29 ± 0.3 eV

3 ZnO + Sc2Se3 -> 3 ZnSe + Sc2O3   -4.66 ± 0.3 eV
2 SrSe + HfCl4 -> 2 SrCl2 + HfSe2   -2.04 ± 0.3 eV
2 BaTe + HfS2 -> 2 BaS + HfTe2   0.96 ± 0.2 eV
2 BaBr2 + HfO2 -> 2 BaO + HfBr4   8.32 ± 0.15 eV
Ag2Se + CdS -> Ag2S + CdSe   0.22 ± 0.15 eV
SrTe + ZnCl2 -> SrCl2 + ZnTe   -1.50 ± 0.15 eV
3 ZnO + 2 AlCl3 -> 3 ZnCl2 + Al2O3   -4.84 ± 0.2 eV
3 BaS + 2 NdF3 -> 3 BaF2 + Nd2S3   0.09 ± 0.3 eV